Mixtures of solids and their lowest-energy products at 0 K (computed, machine-learned potential)

3 Nb2O5 + 10 Al ⟶ 6 Nb + 5 Al2O3   -638 ± 14 kcal/mol
CoCl2 + HgCl2: no products of lower energy found
TiF4 + RuF3: no products of lower energy found
BiF3 + PbF2: no products of lower energy found

* * *

2 Ag2Te + Ti → 4 Ag + TiTe2   -1.72 ± 0.3 eV
DyCl3 + CCl3: no products of lower energy found
MnS + Ag: no products of lower energy found
9 NiS + 8 Bi → Bi2S3 + 3 Ni3Bi2S2   -0.21 ± 0.9 eV
ZnF2 + Pd: no products of lower energy found
BeCl2 + Sr → Be + SrCl2   -3.49 ± 0.08 eV
TcO2 + V2O5: no products of lower energy found
EuO + Ta2O5 → EuTa2O6   -1.94 ± 0.15 eV

* * *

3 PtO2 + 4 Dy -> 3 Pt + 2 Dy2O3   -33.64 ± 0.3 eV
MgTe + HfTe2: no products of lower energy found
2 NbBr5 + 5 Sr -> 2 Nb + 5 SrBr2   -25.70 ± 0.3 eV

* * *

InF3 + XeF4: no products of lower energy found
2 H2Se + SnSe → 2 H2 + Se + SnSe2   -0.33 ± 0.4 eV
NaI + Tc: no products of lower energy found
YBr3 + SnBr4: no products of lower energy found
HoI3 + Tl: no products of lower energy found
5 AsCl3 + 3 Ta → 5 As + 3 TaCl5   -10.26 ± 0.5 eV
3 SiBr4 + 4 Y → 3 Si + 4 YBr3   -20.57 ± 0.4 eV
2 PuSe2 + 2 Ag → Ag2Se + Pu2Se3   -0.16 ± 0.3 eV